Crystal structure (computed, from a machine-learned potential, ±1.2 kcal/mol per atom)

C2H8Br2N4S2Se
Space group P2_1/c (No. 14), 76 atoms in the conventional cell
Cell: a = 8.157 Å, b = 16.606 Å, c = 8.803 Å, β = 116.07 °
H ×4 at 0.2467 0.6072 0.0344; neighbours 1 N at 1.02 Å
H ×4 at 0.2930 0.5089 0.9965; neighbours 1 N at 1.01 Å
H ×4 at 0.2334 0.6362 0.2968; neighbours 1 N at 1.02 Å
H ×4 at 0.2593 0.5562 0.4331; neighbours 1 N at 1.02 Å
H ×4 at 0.0714 0.1051 0.0029; neighbours 1 N at 1.03 Å
H ×4 at 0.9614 0.1910 0.0114; neighbours 1 N at 1.05 Å
H ×4 at 0.3569 0.1259 0.1816; neighbours 1 N at 1.03 Å
H ×4 at 0.9801 0.1701 0.8364; neighbours 1 N at 1.04 Å
C ×4 at 0.2768 0.5258 0.2176; neighbours 2 N at 1.31 Å, 1 S at 1.77 Å
C ×4 at 0.2221 0.2105 0.0373; neighbours 2 N at 1.25–1.47 Å, 1 S at 1.78 Å
Se ×4 at 0.4348 0.3697 0.1296; neighbours 2 S at 2.20 Å
S ×4 at 0.3235 0.4256 0.2910; neighbours 1 C at 1.77 Å, 1 Se at 2.20 Å
S ×4 at 0.1878 0.3083 0.9466; neighbours 1 C at 1.78 Å, 1 Se at 2.20 Å
Br ×4 at 0.7678 0.4929 0.3192
Br ×4 at 0.7916 0.2679 0.0872
N ×4 at 0.2700 0.5484 0.0727; neighbours 2 H at 1.01 Å, 1 C at 1.31 Å
N ×4 at 0.2497 0.5759 0.3200; neighbours 2 H at 1.02 Å, 1 C at 1.31 Å
N ×4 at 0.0495 0.1650 0.9673; neighbours 3 H at 1.03 Å, 1 C at 1.47 Å
N ×4 at 0.3702 0.1836 0.1467; neighbours 1 H at 1.03 Å, 1 C at 1.25 Å
Volume 267.8 Å³ per formula unit, formation energy -83 kcal/mol